## Mixtures of solids and their lowest-energy products at 0 K (computed, machine-learned potential)

4 MoCl6 + 12 Ni -> 3 MoCl2 + 9 NiCl2 + MoNi3
Formation energies (kcal/mol): MoCl6 -124.9; Ni 0.0; MoCl2 -74.1; NiCl2 -74.7; MoNi3 -7.9.
ΔE = 3×(-74.1) + 9×(-74.7) + 1×(-7.9) − 4×(-124.9) − 12×(0.0) ≈ -403 ± 18 kcal/mol

Rb2Te + Sn: no products of lower energy found

Cr2Se3 + ReSe2: no products of lower energy found

CaO + ZnO: no products of lower energy found

3 HgTe + 2 Lu -> 3 Hg + Lu2Te3
Formation energies (kcal/mol): HgTe -9.4; Lu 0.0; Hg 0.0; Lu2Te3 -181.9.
ΔE = 3×(0.0) + 1×(-181.9) − 3×(-9.4) − 2×(0.0) ≈ -154 ± 7 kcal/mol

Er2O3 + CoO: no products of lower energy found

5 CCl3 + 3 Nb ⟶ 5 C + 3 NbCl5   −19.45 ± 0.5 eV
LaBr3 + MgBr2: no products of lower energy found
Ag2Se + Mn ⟶ 2 Ag + MnSe   −1.49 ± 0.15 eV
Sc2Se3 + Ag2Se ⟶ 2 AgScSe2   −0.09 ± 0.2 eV
MgS + SnS: no products of lower energy found
MoSe2 + Th ⟶ Mo + ThSe2   −3.78 ± 0.15 eV
Tb2S3 + 2 Sm ⟶ Tb + 2 SmS + TbS   −2.25 ± 0.2 eV
ErI3 + TmI3: no products of lower energy found

RuO2 + Hg: no products of lower energy found
GeF4 + IrF4: no products of lower energy found
IrF4 + 2 KF = K2IrF6   −228 ± 6 kJ/mol